# Mixtures of solids and their lowest-energy products at 0 K (computed)

Yb2O3 + Cu: no products of lower energy found
Sm2S3 + SnS: no products of lower energy found

* * *

Yb2O3 + V2O5 -> 2 YbVO4
Formation energies (kJ/mol): Yb2O3 -1785; V2O5 -1570; YbVO4 -1784.
ΔE = 2×(-1784) − 1×(-1785) − 1×(-1570) = -213 ± 19 kJ/mol

2 LaBr3 + 3 Eu -> 2 La + 3 EuBr2
Formation energies (kJ/mol): LaBr3 -885.0; Eu 0.0; La 0.0; EuBr2 -699.4.
ΔE = 2×(0.0) + 3×(-699.4) − 2×(-885.0) − 3×(0.0) ≈ -328 ± 20 kJ/mol

EuS + La2S3 -> La2EuS4
Formation energies (kJ/mol): EuS -478.1; La2S3 -1201.4; La2EuS4 -1694.9.
ΔE = 1×(-1694.9) − 1×(-478.1) − 1×(-1201.4) ≈ -15 ± 15 kJ/mol

* * *

Yb2O3 + As2O5: no products of lower energy found
EuSe + Rb2Se: no products of lower energy found
CeBr3 + SrBr2: no products of lower energy found
ZrSe2 + Bi2Se3: no products of lower energy found
3 TcBr4 + 4 Tm -> 3 Tc + 4 TmBr3   -2487 ± 40 kJ/mol
3 PbBr2 + 2 Dy -> 3 Pb + 2 DyBr3   -779 ± 20 kJ/mol
AsF5 + ScF3: no products of lower energy found
ThS2 + H2S: no products of lower energy found

* * *

Yb2O3 + Tm2O3: no products of lower energy found
MnBr2 + BeBr2: no products of lower energy found
PbTe + Dy2Te3: no products of lower energy found
2 ReF7 + 7 Ba -> 2 Re + 7 BaF2   -1320 ± 10 kcal/mol

* * *

# Isostructural Yb2ZO2, Z = S, Se and Te, P-3m1 (No. 164) (±3 kJ/mol per atom)

| compound | a (Å) | c (Å) | formation energy from the elements (kJ/mol) |
| --- | --- | --- | --- |
| Yb2SO2 | 3.710 | 6.485 | -1582 |
| Yb2SeO2 | 3.750 | 6.678 | -1533 |
| Yb2TeO2 | 3.809 | 7.111 | -1409 |

* * *

# Numbers of O neighbours of Yb, 143 sites with O alone

{"neighbours": "5", "share": "3%"}
{"neighbours": "6", "share": "54%"}
{"neighbours": "7", "share": "6%"}
{"neighbours": "8", "share": "20%"}
{"neighbours": "9", "share": "3%"}
{"neighbours": "12", "share": "13%"}
{"neighbours": "other", "share": "1%"}